## Crystal structures (calculated, ±1.2 kcal/mol per atom)

### V2MoW
Space group Fm-3m (No. 225), 16 atoms in the conventional cell
Cell: a = 6.135 Å
V ×8 at 0.2500 0.2500 0.2500
Mo ×4 at 0.5000 0.0000 0.0000
W ×4 at 0.5000 0.0000 0.5000
Volume 57.7 Å³ per formula unit, formation energy -6 kcal/mol

### MoW
Space group Cmmm (No. 65), 4 atoms in the conventional cell
Cell: a = 3.150 Å, b = 4.460 Å, c = 4.457 Å
Mo ×2 at 0.5000 0.5000 0.5000
W ×2 at 0.5000 0.0000 0.0000
Volume 31.3 Å³ per formula unit, formation energy 0 kcal/mol

### MoW11
Space group P2/m (No. 10), 12 atoms in the conventional cell
Cell: a = 2.719 Å, b = 4.457 Å, c = 15.752 Å, β = 93.28 °
Mo ×1 at 0.5000 0.0000 0.0000
W ×1 at 0.0000 0.0000 0.5000
W ×2 at 0.5817 0.5000 0.2451
W ×2 at 0.8848 0.0000 0.1642
W ×2 at 0.8026 0.5000 0.9181
W ×2 at 0.2625 0.0000 0.3323
W ×2 at 0.3621 0.5000 0.5810
Volume 190.6 Å³ per formula unit, formation energy 29 kcal/mol

### ZrMoW
Space group Imma (No. 74), 12 atoms in the conventional cell
Cell: a = 5.339 Å, b = 5.390 Å, c = 7.589 Å
Zr ×4 at 0.5000 0.2500 0.3750
Mo ×4 at 0.7500 0.2500 0.7500
W ×4 at 0.0000 0.5000 0.5000
Volume 54.6 Å³ per formula unit, formation energy -8 kcal/mol

### MoZn6
Space group Fm-3m (No. 225), 28 atoms in the conventional cell
Cell: a = 7.679 Å
Zn ×24 at 0.2500 0.2500 0.5000
Mo ×4 at 0.5000 0.0000 0.5000
Volume 113.2 Å³ per formula unit, formation energy -4 kcal/mol

### ZrMo3
Space group Pm-3n (No. 223), 8 atoms in the conventional cell
Cell: a = 5.162 Å
Zr ×2 at 0.0000 0.0000 0.0000
Mo ×6 at 0.5000 0.0000 0.7500
Volume 68.8 Å³ per formula unit, formation energy 21 kcal/mol